# Crystal structures (calculated, ±0.05 eV per atom)

### La2Fe2S2O3
Space group I4/mmm (No. 139), 18 atoms in the conventional cell
Cell: a = 4.018 Å, c = 17.815 Å
La ×4 at 0.5000 0.5000 0.6805
Fe ×4 at 0.0000 0.5000 0.0000
S ×4 at 0.5000 0.5000 0.9066
O ×4 at 0.5000 0.0000 0.7500
O ×2 at 0.5000 0.5000 0.5000
Volume 143.8 Å³ per formula unit, formation energy -21.40 eV per formula unit

### Dy2Pt3Si3
Space group R-3m (No. 166), 24 atoms in the conventional cell
Cell: a = 3.969 Å, c = 32.843 Å
Dy ×6 at 0.3333 0.6667 0.5783
Si ×6 at 0.3333 0.6667 0.4758
Si ×3 at 0.6667 0.3333 0.3333
Pt ×6 at 0.3333 0.6667 0.3603
Pt ×3 at 0.0000 0.0000 0.5000
Volume 149.4 Å³ per formula unit, formation energy -6.46 eV per formula unit

### Si3PH9
Space group P2_1/c (No. 14), 52 atoms in the conventional cell
Cell: a = 5.947 Å, b = 12.534 Å, c = 9.512 Å, β = 93.84 °
Si ×4 at 0.3943 0.8844 0.6629
Si ×4 at 0.7925 0.7810 0.8804
Si ×4 at 0.8014 0.0433 0.8000
P ×4 at 0.7728 0.8859 0.6883
H ×4 at 0.3162 0.9771 0.5769
H ×4 at 0.3242 0.7843 0.5908
H ×4 at 0.2964 0.8894 0.8016
H ×4 at 0.7082 0.6747 0.8350
H ×4 at 0.6395 0.4465 0.4109
H ×4 at 0.7575 0.3715 0.1942
H ×4 at 0.0335 0.4454 0.3643
H ×4 at 0.6531 0.6767 0.4908
H ×4 at 0.0298 0.7261 0.4350
Volume 176.9 Å³ per formula unit, formation energy -0.20 eV per formula unit

### Rb3HoCl6
Space group Fm-3m (No. 225), 40 atoms in the conventional cell
Cell: a = 11.241 Å
Rb ×8 at 0.2500 0.2500 0.7500
Rb ×4 at 0.5000 0.5000 0.0000
Ho ×4 at 0.0000 0.0000 0.5000
Cl ×24 at 0.2311 0.5000 0.0000
Volume 355.1 Å³ per formula unit, formation energy -23.95 eV per formula unit

### Mg2Si
Space group P1 (No. 1), 12 atoms in the conventional cell
Cell: a = 5.515 Å, b = 6.399 Å, c = 7.631 Å, α = 73.96 °, β = 77.00 °, γ = 75.24 °
Mg ×1 at 0.1285 0.3127 0.1752
Mg ×1 at 0.5434 0.5619 0.2851
Mg ×1 at 0.5966 0.0368 0.3832
Mg ×1 at 0.0310 0.0326 0.5758
Mg ×1 at 0.9746 0.5553 0.5028
Mg ×1 at 0.7181 0.3433 0.9176
Mg ×1 at 0.3257 0.2328 0.7489
Mg ×1 at 0.0441 0.8539 0.1019
Si ×1 at 0.6498 0.8286 0.7680
Si ×1 at 0.5077 0.9749 0.0536
Si ×1 at 0.4314 0.6457 0.6316
Si ×1 at 0.0488 0.6219 0.8561
Volume 61.7 Å³ per formula unit, formation energy 0.20 eV per formula unit

### Li2PdCu
Space group I-4m2 (No. 119), 8 atoms in the conventional cell
Cell: a = 4.203 Å, c = 5.995 Å
Li ×2 at 0.5000 0.0000 0.2500
Li ×2 at 0.0000 0.0000 0.5000
Cu ×2 at 0.0000 0.5000 0.2500
Pd ×2 at 0.5000 0.5000 0.5000
Volume 53.0 Å³ per formula unit, formation energy -0.89 eV per formula unit

### DyCr2Fe10
Space group Immm (No. 71), 26 atoms in the conventional cell
Cell: a = 4.710 Å, b = 8.382 Å, c = 8.447 Å
Dy ×2 at 0.5000 0.5000 0.5000
Cr ×4 at 0.0000 0.0000 0.3684
Fe ×4 at 0.0000 0.7195 0.5000
Fe ×4 at 0.5000 0.0000 0.7704
Fe ×8 at 0.2500 0.7500 0.7500
Fe ×4 at 0.5000 0.1423 0.5000
Volume 166.7 Å³ per formula unit, formation energy 0.72 eV per formula unit

### ZrRhP
Space group Pnma (No. 62), 12 atoms in the conventional cell
Cell: a = 6.471 Å, b = 3.768 Å, c = 7.390 Å
Zr ×4 at 0.0273 0.2500 0.3197
P ×4 at 0.7597 0.2500 0.8773
Rh ×4 at 0.1441 0.2500 0.9373
Volume 45.1 Å³ per formula unit, formation energy -4.16 eV per formula unit

---

# Crystal structure (±1.2 kcal/mol per atom)

SmAg2Tl
Space group Fm-3m (No. 225), 16 atoms in the conventional cell
Cell: a = 7.008 Å
Sm ×4 at 0.0000 0.0000 0.0000
Tl ×4 at 0.0000 0.0000 0.5000
Ag ×8 at 0.2500 0.2500 0.2500
Volume 86.1 Å³ per formula unit, formation energy −27 kcal/mol